## Polymorphs of MgSO4 (calculated, ±7 meV/atom)

1) Pnma, 68.4 Å³ per formula unit, energy above the lowest 12 meV/atom
   Mg: 6 O at 2.00–2.19 Å
   S: 4 O at 1.45–1.49 Å
   O: 1 S at 1.49 Å, 2 Mg at 2.08–2.19 Å
   O: 1 S at 1.45 Å, 1 Mg at 2.00 Å
   O: 1 S at 1.45 Å, 1 Mg at 2.01 Å
2) Cmcm, 65.1 Å³ per formula unit, energy above the lowest 0 meV/atom
   Mg: 6 O at 2.00–2.13 Å
   S: 4 O at 1.45–1.49 Å
   O: 1 S at 1.49 Å, 2 Mg at 2.13 Å
   O: 1 S at 1.45 Å, 1 Mg at 2.00 Å
3) Pnma, 67.1 Å³ per formula unit, energy above the lowest 5 meV/atom
   Mg: 6 O at 1.97–2.24 Å
   S: 4 O at 1.45–1.49 Å
   O: 1 S at 1.48 Å, 2 Mg at 2.24 Å
   O: 1 S at 1.49 Å, 2 Mg at 2.09 Å
   O: 1 S at 1.45 Å, 1 Mg at 1.97 Å

---

## Polymorphs of MgSO8 (±6 kJ/mol)

A) P1, 132.2 Å³ per formula unit, relative energy 0.0 kJ/mol; a = 5.525 Å, b = 8.573 Å, c = 11.165 Å, α = 90.0 °, β = 89.8 °, γ = 89.9 °
   Mg: 4 O at 1.93–1.96 Å
   S: 4 O at 1.46 Å
   O: 0 to 1 O at 1.20 Å, 0 to 1 S at 1.46 Å, 0 to 1 Mg at 1.93–1.96 Å

B) C2/c, 120.9 Å³ per formula unit, relative energy 95.0 kJ/mol; a = 8.474 Å, b = 6.615 Å, c = 8.640 Å, β = 93.0 °
   Mg: 6 O at 1.99–2.28 Å
   S: 4 O at 1.47 Å
   O: 0 to 1 S at 1.47 Å, 0 to 1 Mg at 1.99–2.28 Å, 0 to 1 O at 1.20 Å

---

## Polymorphs of MgSb (±7 meV/atom)

a) Cm, 48.7 Å³ per formula unit, relative energy 19 meV/atom; a = 15.187 Å, b = 3.389 Å, c = 5.943 Å, β = 107.1 °
   Mg (0.222, 0.000, 0.691): 6 Sb at 2.96 Å, 2 Mg at 3.39 Å
   Mg (0.056, 0.500, 0.025): 6 Sb at 2.96 Å, 2 Mg at 3.39 Å
   Mg (0.889, 0.000, 0.367): 6 Sb at 2.96 Å, 2 Mg at 3.39 Å
   Sb (0.888, 0.000, 0.866): 6 Mg at 2.96 Å
   Sb (0.222, 0.000, 0.192): 6 Mg at 2.97 Å
   Sb (0.056, 0.500, 0.525): 6 Mg at 2.96 Å

b) P-1, 50.6 Å³ per formula unit, relative energy 0 meV/atom; a = 3.850 Å, b = 4.395 Å, c = 8.972 Å, α = 90.3 °, β = 90.2 °, γ = 90.1 °
   Mg (0.511, 0.133, 0.810): 5 Sb at 2.84–2.96 Å
   Mg (0.000, 0.500, 0.500): 6 Sb at 2.92–3.24 Å
   Sb (0.500, 0.000, 0.500): 6 Mg at 2.84–2.92 Å
   Sb (0.989, 0.370, 0.144): 1 Sb at 2.83 Å, 5 Mg at 2.94–3.24 Å

c) Cm, 49.1 Å³ per formula unit, relative energy 205 meV/atom; a = 11.899 Å, b = 3.248 Å, c = 7.720 Å, β = 99.3 °
   Mg (0.464, 0.500, 0.979): 5 Sb at 3.01–3.27 Å, 5 Mg at 3.10–3.25 Å
   Mg (0.049, 0.000, 0.621): 6 Sb at 3.01–3.36 Å, 6 Mg at 3.10–3.25 Å
   Mg (0.321, 0.000, 0.662): 5 Sb at 3.05–3.37 Å, 7 Mg at 3.19–3.25 Å
   Sb (0.449, 0.000, 0.304): 3 Sb at 2.94–3.25 Å, 5 Mg at 3.01–3.37 Å
   Sb (0.199, 0.500, 0.353): 3 Sb at 2.94–3.25 Å, 4 Mg at 3.05–3.36 Å
   Sb (0.185, 0.500, 0.914): 7 Mg at 3.03–3.27 Å, 2 Sb at 3.25 Å

---

## Polymorphs of MgSb2O6

1) Pmn2_1, 101.1 Å³ per formula unit, relative energy 155 meV/atom
   Mg: 6 O at 2.04–2.22 Å
   Sb: 6 O at 1.94–2.00 Å
   O: 2 Sb at 1.94–1.97 Å, 1 Mg at 2.08 Å
   O: 2 Sb at 1.96 Å, 1 Mg at 2.22 Å
   O: 2 Sb at 2.00 Å, 1 Mg at 2.04 Å
   O: 2 Sb at 1.96 Å, 1 Mg at 2.12 Å

2) P4_2/mnm, 98.9 Å³ per formula unit, relative energy 0 meV/atom
   Mg: 6 O at 2.03–2.05 Å
   Sb: 6 O at 1.97–1.98 Å
   O: 2 Sb at 1.97 Å, 1 Mg at 2.05 Å
   O: 2 Sb at 1.98 Å, 1 Mg at 2.03 Å